Lowest-energy products of mixtures of solids, 0 K (calculated, from a machine-learned potential)

2 PbSe2 + Re ⟶ 2 PbSe + ReSe2   −33 ± 6 kcal/mol
WO2 + HfO2: no products of lower energy found
DyF3 + 3 Na ⟶ Dy + 3 NaF   −7 ± 3 kcal/mol
MgO + Np2O5: no products of lower energy found

* * *

AlN + TmN: no products of lower energy found
CaCl2 + Th: no products of lower energy found
YCl3 + HCl: no products of lower energy found
GeF4 + Au: no products of lower energy found
PtCl2 + TbCl3: no products of lower energy found
Al2O3 + Nd2O3 -> 2 NdAlO3   -1.04 ± 0.17 eV
MoCl6 + 3 Ca -> Mo + 3 CaCl2   -19.49 ± 0.2 eV
CrTe3 + UTe3: no products of lower energy found
5 H2O + 2 Nb -> 5 H2 + Nb2O5   -3.14 ± 0.9 eV
30 CrTe3 + 10 Rb2Te -> 17 Te + 7 Rb2Te5 + 6 RbCr5Te8   -7.64 ± 1.5 eV

* * *

CCl3 + NbCl5: no products of lower energy found
NiCl2 + GdCl3: no products of lower energy found
EuTe + Dy2Te3: no products of lower energy found
NH3 + Mn3N2: no products of lower energy found
SnCl2 + AcCl3: no products of lower energy found
Er2Te3 + Ag: no products of lower energy found
3 GeS2 + 4 Cr = 3 Ge + 2 Cr2S3   -503 ± 40 kJ/mol
LiCl + EuCl3: no products of lower energy found

* * *

PmI3 + Ti: no products of lower energy found
BI3 + Lu → B + LuI3   -5.37 ± 0.1 eV
3 SbF3 + 3 Tl → Sb + Tl2SbF5 + TlSbF4   -1.28 ± 0.3 eV

* * *

MgO + Tc: no products of lower energy found
PdBr2 + SrBr2: no products of lower energy found

* * *

2 PbTe + Hf → 2 Pb + HfTe2
Formation energies (eV): PbTe -0.70; Hf 0.00; Pb 0.00; HfTe2 -2.97.
ΔE = 2×(0.00) + 1×(-2.97) − 2×(-0.70) − 1×(0.00) = -1.57 ± 0.19 eV

AlN + HoN: no products of lower energy found

3 SnBr2 + TlBr3 → SnBr4 + TlSn2Br5
Formation energies (eV): SnBr2 -2.51; TlBr3 -2.09; SnBr4 -3.85; TlSn2Br5 -6.94.
ΔE = 1×(-3.85) + 1×(-6.94) − 3×(-2.51) − 1×(-2.09) = -1.17 ± 0.09 eV

La2O3 + CrO3 → La2CrO6
Formation energies (eV): La2O3 -18.57; CrO3 -6.08; La2CrO6 -26.80.
ΔE = 1×(-26.80) − 1×(-18.57) − 1×(-6.08) = -2.15 ± 0.15 eV

Ho2Te3 + Tl2Te → 2 HoTlTe2
Formation energies (eV): Ho2Te3 -8.2363; Tl2Te -0.7573; HoTlTe2 -4.7595.
ΔE = 2×(-4.7595) − 1×(-8.2363) − 1×(-0.7573) ≈ -0.53 ± 0.2 eV

2 SnSe2 + 7 IrSe2 → Ir3Se8 + 2 SnIr2Se5
Formation energies (eV): SnSe2 -1.30; IrSe2 -1.16; Ir3Se8 -3.86; SnIr2Se5 -3.57.
ΔE = 1×(-3.86) + 2×(-3.57) − 2×(-1.30) − 7×(-1.16) = -0.28 ± 0.8 eV

PtI4 + 2 Pb → Pt + 2 PbI2
Formation energies (eV): PtI4 -0.63; Pb 0.00; Pt 0.00; PbI2 -1.81.
ΔE = 1×(0.00) + 2×(-1.81) − 1×(-0.63) − 2×(0.00) = -2.99 ± 0.14 eV

CsF + Tl: no products of lower energy found

FeBr3 + Lu → Fe + LuBr3
Formation energies (eV): FeBr3 -2.62; Lu 0.00; Fe 0.00; LuBr3 -7.96.
ΔE = 1×(0.00) + 1×(-7.96) − 1×(-2.62) − 1×(0.00) = -5.34 ± 0.1 eV

2 CoF3 + 3 Zn → 2 Co + 3 ZnF2
Formation energies (eV): CoF3 -8.161; Zn 0.000; Co 0.000; ZnF2 -8.007.
ΔE = 2×(0.000) + 3×(-8.007) − 2×(-8.161) − 3×(0.000) ≈ -7.70 ± 0.2 eV